## LiTaO3 polymorphs (computed, machine-learned potential, ±0.8 kcal/mol)

A) R3c, 52.0 Å³ per formula unit, energy above the lowest 0.0 kcal/mol; a = 5.117 Å, c = 13.759 Å
   Li: 6 O at 2.02–2.27 Å
   Ta: 6 O at 1.90–2.07 Å
   O: 2 Ta at 1.90–2.07 Å, 2 Li at 2.02–2.27 Å
B) Pc, 52.2 Å³ per formula unit, energy above the lowest 3.0 kcal/mol; a = 7.508 Å, b = 5.157 Å, c = 5.388 Å, β = 90.0 °
   Li: 3 O at 1.98–2.03 Å
   Ta: 6 O at 1.96–1.99 Å
   O: 2 Ta at 1.96–1.99 Å, 1 Li at 1.98–2.03 Å
C) Pnma, 49.7 Å³ per formula unit, energy above the lowest 13.5 kcal/mol; a = 5.064 Å, b = 8.368 Å, c = 4.692 Å
   Li: 6 O at 1.91–2.34 Å
   Ta: 6 O at 1.90–2.08 Å
   O: 2 Ta at 1.90–2.08 Å, 2 Li at 1.91–2.34 Å
D) Cmcm, 69.1 Å³ per formula unit, energy above the lowest 24.4 kcal/mol; a = 6.538 Å, b = 7.492 Å, c = 5.644 Å
   Li: 4 O at 1.97–2.02 Å
   Ta: 5 O at 1.78–1.97 Å
   O: 1 to 2 Ta at 1.78–1.97 Å, 1 to 2 Li at 1.97–2.02 Å
E) P4/mbm, 56.0 Å³ per formula unit, energy above the lowest 12.6 kcal/mol; a = 5.355 Å, c = 3.905 Å
   Li: 4 O at 2.37 Å
   Ta: 6 O at 1.95–1.97 Å
   O: 2 Ta at 1.95–1.97 Å, 0 to 2 Li at 2.37 Å